# Relaxed crystal structure (computed, ±3 kJ/mol per atom)

Li8CoO5F
Space group P1 (No. 1), 30 atoms in the conventional cell
Cell: a = 5.201 Å, b = 5.352 Å, c = 10.386 Å, α = 75.31 °, β = 80.55 °, γ = 64.53 °
Li ×1 at 0.0909 0.7114 0.8155; neighbours 1 F at 1.87 Å, 3 O at 1.88–2.00 Å
Li ×1 at 0.5587 0.1949 0.3262; neighbours 3 O at 1.88–2.06 Å, 1 F at 1.89 Å
Li ×1 at 0.8032 0.0977 0.6696; neighbours 4 O at 1.87–2.08 Å
Li ×1 at 0.2947 0.5934 0.1719; neighbours 4 O at 1.88–2.12 Å
Li ×1 at 0.0898 0.4406 0.6795; neighbours 4 O at 1.89–2.02 Å
Li ×1 at 0.5792 0.9169 0.1796; neighbours 4 O at 1.88–2.08 Å
Li ×1 at 0.7378 0.6454 0.9800; neighbours 4 O at 1.98–2.42 Å, 1 F at 2.08 Å
Li ×1 at 0.2042 0.1474 0.4958; neighbours 4 O at 2.01–2.22 Å, 1 F at 2.14 Å
Li ×1 at 0.8368 0.7993 0.5099; neighbours 4 O at 1.97–2.45 Å
Li ×1 at 0.2791 0.3258 0.0250; neighbours 4 O at 1.97–2.22 Å
Li ×1 at 0.4028 0.0892 0.8296; neighbours 1 F at 1.90 Å, 3 O at 1.90–2.10 Å
Li ×1 at 0.9014 0.5700 0.3272; neighbours 3 O at 1.88–2.01 Å, 1 F at 1.93 Å
Li ×1 at 0.7221 0.3952 0.8140; neighbours 1 F at 1.86 Å, 3 O at 1.88–1.96 Å
Li ×1 at 0.2104 0.8861 0.3201; neighbours 1 F at 1.85 Å, 3 O at 1.86–1.98 Å
Li ×1 at 0.4443 0.8171 0.6686; neighbours 3 O at 1.86–1.93 Å, 1 F at 1.90 Å
Li ×1 at 0.9108 0.3051 0.1803; neighbours 3 O at 1.82–1.95 Å, 1 F at 1.85 Å
Co ×1 at 0.9397 0.0310 0.0183; neighbours 5 O at 1.86–2.22 Å
Co ×1 at 0.4621 0.5245 0.5136; neighbours 5 O at 1.88–2.07 Å
O ×1 at 0.1261 0.7962 0.6162; neighbours 6 Li at 1.88–2.13 Å, 1 Co at 2.07 Å
O ×1 at 0.6103 0.2741 0.1209; neighbours 6 Li at 1.86–2.42 Å, 1 Co at 1.99 Å
O ×1 at 0.7728 0.0145 0.8771; neighbours 1 Co at 1.86 Å, 5 Li at 1.89–2.08 Å
O ×1 at 0.2526 0.5134 0.3828; neighbours 6 Li at 1.86–2.45 Å, 1 Co at 1.90 Å
O ×1 at 0.0502 0.3688 0.8809; neighbours 6 Li at 1.88–2.02 Å, 1 Co at 2.22 Å
O ×1 at 0.5447 0.8388 0.3871; neighbours 6 Li at 1.87–2.22 Å, 1 Co at 2.01 Å
O ×1 at 0.4424 0.1773 0.6201; neighbours 5 Li at 1.86–2.10 Å, 1 Co at 1.94 Å
O ×1 at 0.9359 0.6456 0.1271; neighbours 6 Li at 1.82–2.22 Å, 1 Co at 2.09 Å
O ×1 at 0.7465 0.4834 0.6182; neighbours 1 Co at 1.88 Å, 5 Li at 1.90–1.97 Å
O ×1 at 0.2266 0.9821 0.1229; neighbours 1 Co at 1.88 Å, 5 Li at 1.88–1.98 Å
F ×1 at 0.4234 0.7172 0.8575; neighbours 5 Li at 1.86–2.08 Å
F ×1 at 0.9005 0.1975 0.3647; neighbours 5 Li at 1.85–2.14 Å
Volume 126.0 Å³ per formula unit, formation energy -2964 kJ/mol